## Crystal structure (computed, from a machine-learned potential, ±1.2 kcal/mol per atom)

CsMg14Sn
Space group Amm2 (No. 38), 32 atoms in the conventional cell
Cell: a = 10.740 Å, b = 6.748 Å, c = 11.156 Å
Cs ×2 at 0.5000 0.0000 0.7244; neighbours 14 Mg at 3.17–4.38 Å, 3 Sn at 3.50–4.66 Å
Mg ×2 at 0.0000 0.5000 0.6477; neighbours 12 Mg at 3.16–3.44 Å
Mg ×2 at 0.0000 0.0000 0.6513; neighbours 12 Mg at 3.06–3.37 Å
Mg ×4 at 0.5000 0.2880 0.9494; neighbours 5 Mg at 2.86–3.24 Å, 1 Sn at 2.90 Å, 2 Cs at 3.17–3.39 Å
Mg ×4 at 0.0000 0.2725 0.9031; neighbours 11 Mg at 3.01–3.36 Å
Mg ×8 at 0.2384 0.2484 0.0759; neighbours 10 Mg at 3.16–3.40 Å, 1 Sn at 3.35 Å, 1 Cs at 3.68 Å
Mg ×4 at 0.2614 0.5000 0.8255; neighbours 11 Mg at 3.24–3.44 Å, 1 Sn at 3.28 Å, 2 Cs at 4.38 Å
Mg ×4 at 0.2111 0.0000 0.8360; neighbours 9 Mg at 3.01–3.42 Å, 1 Cs at 3.34 Å
Sn ×2 at 0.5000 0.5000 0.6420; neighbours 8 Mg at 2.90–3.35 Å, 3 Cs at 3.50–4.66 Å
Volume 404.3 Å³ per formula unit, formation energy 45 kcal/mol

## Crystal structure (±0.05 eV/atom)

### CsSrMg14
Space group Amm2 (No. 38), 32 atoms in the conventional cell
Cell: a = 10.976 Å, b = 6.731 Å, c = 11.485 Å
Cs ×2 at 0.5000 0.5000 0.5882; neighbours 12 Mg at 3.32–4.19 Å, 2 Sr at 3.37 Å
Sr ×2 at 0.5000 0.0000 0.5909; neighbours 12 Mg at 3.31–4.07 Å, 2 Cs at 3.37 Å
Mg ×2 at 0.0000 0.5000 0.7010; neighbours 12 Mg at 3.09–3.47 Å
Mg ×2 at 0.0000 0.0000 0.7001; neighbours 12 Mg at 3.06–3.47 Å
Mg ×4 at 0.5000 0.2520 0.8385; neighbours 6 Mg at 3.23–3.39 Å, 2 Sr at 3.31–3.35 Å, 2 Cs at 3.32 Å
Mg ×4 at 0.0000 0.2493 0.9361; neighbours 12 Mg at 3.09–3.47 Å
Mg ×8 at 0.2147 0.2528 0.1107; neighbours 9 Mg at 3.06–3.46 Å, 1 Sr at 3.55 Å, 1 Cs at 3.57 Å
Mg ×4 at 0.2498 0.5000 0.8637; neighbours 11 Mg at 3.23–3.39 Å, 1 Sr at 3.79 Å, 1 Cs at 4.19 Å
Mg ×4 at 0.2476 0.0000 0.8504; neighbours 11 Mg at 3.22–3.46 Å, 1 Cs at 3.89 Å, 1 Sr at 4.07 Å
Volume 424.3 Å³ per formula unit, formation energy 0.158 eV/atom